## Mixtures of solids and their lowest-energy products at 0 K (calculated, from a machine-learned potential)

3 PbO2 + 4 La → 3 Pb + 2 La2O3   -662 ± 6 kcal/mol
3 OsBr4 + 4 Ce → 3 Os + 4 CeBr3   -784 ± 9 kcal/mol
2 SrO + Th → 2 Sr + ThO2   -11 ± 2 kcal/mol
GdCl3 + Ni: no products of lower energy found
MnF2 + Au: no products of lower energy found
3 NiCl2 + 2 U → 3 Ni + 2 UCl3   -199 ± 5 kcal/mol

RhF3 + Fe → Rh + FeF3   -363 ± 10 kJ/mol
NaF + SrF2: no products of lower energy found